## Relaxed crystal structure (computed, ±0.7 kcal/mol per atom)

### Li10ZnP4S16
Space group P1 (No. 1), 31 atoms in the conventional cell
Cell: a = 6.065 Å, b = 7.771 Å, c = 12.775 Å, α = 90.52 °, β = 90.37 °, γ = 90.12 °
Li ×1 at 0.0044 0.2542 0.8350
Li ×1 at 0.4960 0.2589 0.6540
Li ×1 at 0.5080 0.2617 0.1499
Li ×1 at 0.5014 0.7428 0.6512
Li ×1 at 0.5039 0.7517 0.1610
Li ×1 at 0.0077 0.7602 0.8339
Li ×1 at 0.9375 0.6697 0.4870
Li ×1 at 0.5136 0.0032 0.9205
Li ×1 at 0.5097 0.9724 0.4149
Li ×1 at 0.0175 0.5263 0.0796
Zn ×1 at 0.0091 0.2374 0.3411
P ×1 at 0.9995 0.0171 0.5857
P ×1 at 0.0032 0.0020 0.0893
P ×1 at 0.5011 0.5065 0.9076
P ×1 at 0.5116 0.4900 0.4030
S ×1 at 0.1118 0.0089 0.9384
S ×1 at 0.0992 0.9879 0.4307
S ×1 at 0.6613 0.0040 0.5888
S ×1 at 0.6666 0.0030 0.0927
S ×1 at 0.1019 0.2381 0.6505
S ×1 at 0.1112 0.2288 0.1613
S ×1 at 0.6082 0.2878 0.8346
S ×1 at 0.6176 0.2628 0.3326
S ×1 at 0.1647 0.5082 0.9057
S ×1 at 0.1786 0.5026 0.3750
S ×1 at 0.6184 0.4945 0.5532
S ×1 at 0.6154 0.5104 0.0582
S ×1 at 0.6117 0.7206 0.8322
S ×1 at 0.6575 0.6941 0.3341
S ×1 at 0.1082 0.7931 0.6499
S ×1 at 0.1128 0.8012 0.1726
Volume 602.1 Å³ per formula unit, formation energy -739 kcal/mol

## Relaxed crystal structures (±0.03 eV per atom)

### Li10Zn7P8S32
Space group P1 (No. 1), 114 atoms in the conventional cell
Cell: a = 11.406 Å, b = 11.407 Å, c = 18.074 Å, α = 90.04 °, β = 90.04 °, γ = 90.00 °
Li: neighbours 4 S at 2.33–2.63 Å
Zn: neighbours 4 S at 2.31–2.37 Å
P: neighbours 4 S at 1.99–2.10 Å
S: neighbours 1 P at 1.99–2.10 Å, 0 to 1 Zn at 2.31–2.37 Å, 1 to 3 Li at 2.33–2.63 Å
Volume 1175.8 Å³ per formula unit, formation energy -48.66 eV per formula unit

### Li4ZnP2S8
Space group P2_1 (No. 4), 60 atoms in the conventional cell
Cell: a = 5.653 Å, b = 9.333 Å, c = 22.587 Å, β = 90.08 °
Li ×2 at 0.2494 0.7486 0.8168; neighbours 4 S at 2.52–2.64 Å
Li ×2 at 0.7515 0.2577 0.9373; neighbours 4 S at 2.56–2.59 Å
Li ×2 at 0.7527 0.0078 0.8096; neighbours 4 S at 2.33–2.38 Å
Li ×2 at 0.2487 0.5014 0.9381; neighbours 4 S at 2.35 Å
Li ×2 at 0.7496 0.4971 0.8106; neighbours 4 S at 2.33–2.38 Å
Li ×2 at 0.2513 0.0072 0.9359; neighbours 4 S at 2.36 Å
Li ×2 at 0.7496 0.4918 0.5614; neighbours 4 S at 2.39 Å
Li ×2 at 0.2524 0.0031 0.6865; neighbours 4 S at 2.36–2.43 Å
Zn ×2 at 0.2481 0.4915 0.6851; neighbours 4 S at 2.32–2.38 Å
Zn ×2 at 0.2507 0.4975 0.4377; neighbours 4 S at 2.35 Å
P ×2 at 0.2568 0.2524 0.8114; neighbours 4 S at 2.01–2.06 Å
P ×2 at 0.7488 0.7533 0.9367; neighbours 4 S at 2.04 Å
P ×2 at 0.2496 0.2455 0.5614; neighbours 4 S at 2.04 Å
P ×2 at 0.7596 0.7471 0.6859; neighbours 4 S at 2.03–2.07 Å
S ×2 at 0.4650 0.1359 0.7580; neighbours 1 P at 2.01 Å, 2 Li at 2.33–2.36 Å
S ×2 at 0.9568 0.6268 0.8844; neighbours 1 P at 2.04 Å, 3 Li at 2.36–2.52 Å
S ×2 at 0.4733 0.1320 0.5078; neighbours 1 P at 2.05 Å, 1 Zn at 2.35 Å, 1 Li at 2.40 Å
S ×2 at 0.9726 0.6293 0.6316; neighbours 1 P at 2.04 Å, 1 Zn at 2.35 Å, 1 Li at 2.40 Å
S ×2 at 0.4677 0.1282 0.2615; neighbours 1 P at 2.07 Å, 1 Zn at 2.38 Å, 2 Li at 2.38–2.64 Å
S ×2 at 0.9750 0.6348 0.3846; neighbours 1 P at 2.04 Å, 1 Zn at 2.35 Å, 1 Li at 2.39 Å
S ×2 at 0.4633 0.1333 0.0097; neighbours 1 P at 2.04 Å, 3 Li at 2.36–2.59 Å
S ×2 at 0.9652 0.6367 0.1354; neighbours 1 P at 2.05 Å, 3 Li at 2.35–2.56 Å
S ×2 at 0.4665 0.3572 0.6172; neighbours 1 P at 2.04 Å, 1 Zn at 2.33 Å, 1 Li at 2.39 Å
S ×2 at 0.9668 0.8643 0.7408; neighbours 1 P at 2.03 Å, 3 Li at 2.38–2.58 Å
S ×2 at 0.4612 0.3606 0.3683; neighbours 1 P at 2.04 Å, 1 Zn at 2.35 Å, 1 Li at 2.43 Å
S ×2 at 0.9649 0.8587 0.4946; neighbours 1 P at 2.04 Å, 1 Zn at 2.35 Å, 1 Li at 2.40 Å
S ×2 at 0.4591 0.3764 0.1171; neighbours 1 P at 2.04 Å, 3 Li at 2.37–2.52 Å
S ×2 at 0.9634 0.8704 0.2427; neighbours 1 P at 2.06 Å, 1 Zn at 2.32 Å, 1 Li at 2.34 Å
S ×2 at 0.4621 0.3772 0.8653; neighbours 1 P at 2.05 Å, 3 Li at 2.33–2.56 Å
S ×2 at 0.9628 0.8764 0.9886; neighbours 1 P at 2.04 Å, 3 Li at 2.35–2.57 Å
Volume 297.9 Å³ per formula unit, formation energy -14.41 eV per formula unit